## Relaxed crystal structure (computed, ±0.7 kcal/mol per atom)

KDyP4O12
Space group C2/c (No. 15), 72 atoms in the conventional cell
Cell: a = 7.762 Å, b = 12.211 Å, c = 10.398 Å, β = 110.90 °
K ×4 at 0.5000 0.6824 0.2500; neighbours 12 O at 2.71–3.55 Å
Dy ×4 at 0.5000 0.6190 0.7500; neighbours 8 O at 2.33–2.39 Å
P ×8 at 0.4580 0.1726 0.0005; neighbours 4 O at 1.48–1.60 Å
P ×8 at 0.2823 0.0224 0.5622; neighbours 4 O at 1.47–1.60 Å
O ×8 at 0.5597 0.2597 0.0979; neighbours 1 P at 1.49 Å, 1 Dy at 2.33 Å, 2 K at 3.35–3.55 Å
O ×8 at 0.2862 0.2017 0.8850; neighbours 1 P at 1.48 Å, 1 Dy at 2.39 Å, 1 K at 2.90 Å
O ×8 at 0.4333 0.0725 0.0888; neighbours 2 P at 1.58–1.60 Å
O ×8 at 0.2207 0.9747 0.1809; neighbours 1 P at 1.47 Å, 1 Dy at 2.38 Å, 1 K at 3.28 Å
O ×8 at 0.1469 0.9884 0.9196; neighbours 1 P at 1.49 Å, 1 Dy at 2.35 Å, 1 K at 2.71 Å
O ×8 at 0.4046 0.8712 0.0719; neighbours 2 P at 1.59 Å, 1 K at 2.88 Å
Volume 230.2 Å³ per formula unit, formation energy -1156 kcal/mol